# Mixtures of solids and their lowest-energy products at 0 K (computed)

CrCl3 + CCl3: no products of lower energy found
CeBr3 + Ag: no products of lower energy found

CsCl + Sm: no products of lower energy found
CoF3 + GaF3: no products of lower energy found
NbCl5 + Hg2Cl2: no products of lower energy found

CdS + Pr2S3: no products of lower energy found

AlI3 + Tc: no products of lower energy found

3 AgBr + Ac -> 3 Ag + AcBr3
Formation energies (kJ/mol): AgBr -93.9; Ac 0.0; Ag 0.0; AcBr3 -920.4.
ΔE = 3×(0.0) + 1×(-920.4) − 3×(-93.9) − 1×(0.0) ≈ -639 ± 13 kJ/mol

AcI3 + NaI: no products of lower energy found

24 PdS + 9 Pr2S3 -> Pr10S19 + 8 Pd3PrS4
Formation energies (kJ/mol): PdS -85.01; Pr2S3 -1170.70; Pr10S19 -5998.48; Pd3PrS4 -824.29.
ΔE = 1×(-5998.48) + 8×(-824.29) − 24×(-85.01) − 9×(-1170.70) ≈ -16 ± 90 kJ/mol

TmN + Eu: no products of lower energy found